# Crystal structures of Mg6CdB (calculated, ±5 kJ/mol)

a) Pm, 156.3 Å³ per formula unit, energy above the lowest 0.0 kJ/mol
   Mg: 0 to 2 B at 2.45–2.67 Å, 6 to 10 Mg at 2.86–3.42 Å, 1 to 4 Cd at 2.90–3.51 Å
   Cd: 10 to 12 Mg at 2.90–3.51 Å, 0 to 2 B at 2.73 Å
   B: 7 to 9 Mg at 2.45–2.67 Å, 0 to 2 Cd at 2.73 Å

b) Amm2, 160.0 Å³ per formula unit, energy above the lowest 42.8 kJ/mol
   Mg: 0 to 2 B at 2.46–2.67 Å, 6 to 8 Mg at 2.91–3.45 Å, 2 Cd at 2.85–3.44 Å
   Cd: 12 Mg at 2.85–3.44 Å
   B: 8 Mg at 2.46–2.67 Å

* * *

# Crystal structures of Mg14CdB (±10 kJ/mol)

1) Pm, 345.8 Å³ per formula unit, energy above the lowest 16.9 kJ/mol
   Mg: 0 to 2 Cd at 2.92–3.51 Å, 8 to 11 Mg at 2.84–3.51 Å, 0 to 1 B at 2.39–2.63 Å
   Cd: 11 Mg at 2.92–3.51 Å
   B: 8 Mg at 2.39–2.63 Å
2) Pm, 344.0 Å³ per formula unit, energy above the lowest 0.0 kJ/mol
   Mg: 9 to 11 Mg at 2.90–3.40 Å, 0 to 1 B at 2.47–2.60 Å, 0 to 2 Cd at 2.94–3.31 Å
   Cd: 12 Mg at 2.94–3.31 Å
   B: 8 Mg at 2.47–2.60 Å

* * *

# Crystal structures of BaMg14CdO16 (±20 kJ/mol)

A) P1, 371.4 Å³ per formula unit, energy above the lowest 0.0 kJ/mol
   Ba: 5 O at 2.47–2.84 Å
   Mg: 5 to 6 O at 1.97–2.28 Å
   Cd: 4 O at 2.14 Å
   O: 3 to 6 Mg at 1.97–2.28 Å, 0 to 2 Ba at 2.47–2.84 Å, 0 to 2 Cd at 2.14 Å

B) Amm2, 333.3 Å³ per formula unit, energy above the lowest 111.8 kJ/mol
   Ba: 8 O at 2.28–3.48 Å
   Mg: 5 to 6 O at 1.94–2.40 Å
   Cd: 6 O at 2.14–2.32 Å
   O: 2 to 6 Mg at 1.94–2.40 Å, 0 to 2 Ba at 2.28–3.48 Å, 0 to 2 Cd at 2.14–2.32 Å